## Median bond lengths in relaxed crystals (computed, machine-learned potential)

bond,neighbours,"average length, median (Å)","average length, middle 80% (Å)",crystals,example
Ce(III)–O,5,2.32,2.26–2.36,4,Ba4Ce2O7
Ce(III)–O,6,2.29,2.22–2.41,15,NaMg14CeO16
Ce(III)–O,8,2.47,2.46–2.49,14,CeP5O14
Ce(III)–O,12,2.77,2.65–2.90,6,NaCeHf2O6


## Mixtures of solids and their lowest-energy products at 0 K

CeO2 + Ta2O5: no products of lower energy found

Rh2Se3 + 2 Ho -> 2 Rh + Ho2Se3
Formation energies (kJ/mol): Rh2Se3 -244; Ho 0; Rh 0; Ho2Se3 -1038.
ΔE = 2×(0) + 1×(-1038) − 1×(-244) − 2×(0) = -794 ± 30 kJ/mol

4 Cr2Se3 + 39 Pt -> 8 CrPt3 + 3 Pt5Se4
Formation energies (kJ/mol): Cr2Se3 -349.0; Pt 0.0; CrPt3 -103.6; Pt5Se4 -247.4.
ΔE = 8×(-103.6) + 3×(-247.4) − 4×(-349.0) − 39×(0.0) ≈ -175 ± 150 kJ/mol

3 OsO2 + 4 Ac -> 3 Os + 2 Ac2O3
Formation energies (kJ/mol): OsO2 -285.0; Ac 0.0; Os 0.0; Ac2O3 -1765.4.
ΔE = 3×(0.0) + 2×(-1765.4) − 3×(-285.0) − 4×(0.0) ≈ -2676 ± 20 kJ/mol

RuF4 + 2 Mg -> Ru + 2 MgF2
Formation energies (kJ/mol): RuF4 -794.09; Mg 0.00; Ru 0.00; MgF2 -1127.34.
ΔE = 1×(0.00) + 2×(-1127.34) − 1×(-794.09) − 2×(0.00) ≈ -1461 ± 13 kJ/mol

AgF + HfF4: no products of lower energy found

ScI3 + Ce -> Sc + CeI3
Formation energies (kJ/mol): ScI3 -501.30; Ce 0.00; Sc 0.00; CeI3 -656.77.
ΔE = 1×(0.00) + 1×(-656.77) − 1×(-501.30) − 1×(0.00) ≈ -155 ± 10 kJ/mol

WTe2 + Ag2Te: no products of lower energy found

Ge3N4 + ScN: no products of lower energy found

YbCl3 + ZrCl4: no products of lower energy found


## Ce oxides (±0.7 kcal/mol per atom of the compound)

CeO: O per Ce 1.00; formation energy per Ce -144 kcal/mol; formation energy per O -144 kcal/mol. Ce2O3: O per Ce 1.50; formation energy per Ce -216 kcal/mol; formation energy per O -144 kcal/mol. Ce5O9: O per Ce 1.80; formation energy per Ce -245 kcal/mol; formation energy per O -136 kcal/mol. CeO2: O per Ce 2.00; formation energy per Ce -264 kcal/mol; formation energy per O -132 kcal/mol.

4 CeO + O2 -> 2 Ce2O3: -289 ± 5 kcal/mol, or -144 per O
10 Ce2O3 + 3 O2 → 4 Ce5O9: -580 ± 18 kcal/mol, or -97 per O


## Mixtures of solids and their lowest-energy products at 0 K

Ce2O3 + 3 B2O3 → 2 CeB3O6   -3.06 ± 0.3 eV
CeO2 + MoO3: no products of lower energy found
NaCl + GdCl3: no products of lower energy found
NiSe + CdSe: no products of lower energy found


3 CeO2 + 2 Rb = Ce2O3 + Rb2CeO3   −22 ± 20 kJ/mol
WBr6 + 2 Ga = W + 2 GaBr3   −450 ± 17 kJ/mol
30 PtSe2 + 24 Np = 5 Pt + 8 Np3Se5 + 5 Pt5Se4   −8613 ± 150 kJ/mol
SmN + AcN: no products of lower energy found
LuCl3 + TbCl3: no products of lower energy found
CeF3 + Th: no products of lower energy found


## Relaxed crystal structures (±0.9 kcal/mol per atom)

TbCeO4
Space group Pmmn (No. 59), 12 atoms in the conventional cell
Cell: a = 3.753 Å, b = 5.301 Å, c = 7.500 Å
Tb ×2; neighbours 8 O at 2.25–2.28 Å
Ce ×2; neighbours 8 O at 2.31–2.34 Å
O ×4; neighbours 3 Tb at 2.25–2.28 Å, 1 Ce at 2.32 Å
O ×4; neighbours 1 Tb at 2.27 Å, 3 Ce at 2.31–2.34 Å
Volume 74.6 Å³ per formula unit, formation energy -494 kcal/mol

---

TbCeO4
Space group I4_1/amd (No. 141), 24 atoms in the conventional cell
Cell: a = 5.304 Å, c = 10.604 Å
Tb ×4; neighbours 8 O at 2.28 Å
Ce ×4; neighbours 8 O at 2.32 Å
O ×16; neighbours 2 Tb at 2.28 Å, 2 Ce at 2.32 Å
Volume 74.6 Å³ per formula unit, formation energy -494 kcal/mol
Same arrangement of atoms: PmPaO4, NaHoF4, YUO4, ErPaO4

---

CeTh4O10
Space group I4/mmm (No. 139), 30 atoms in the conventional cell
Cell: a = 3.912 Å, c = 27.668 Å
Ce ×2; neighbours 8 O at 2.37 Å
Th ×4; neighbours 8 O at 2.40 Å
Th ×4; neighbours 8 O at 2.40 Å
O ×8; neighbours 4 Th at 2.40 Å
O ×8; neighbours 2 Ce at 2.37 Å, 2 Th at 2.40 Å
O ×4; neighbours 4 Th at 2.40 Å
Volume 211.8 Å³ per formula unit, formation energy -1440 kcal/mol
Same arrangement of atoms: CeZr4O10, CePr4O10

---

CeTh9O20
Space group P-1 (No. 2), 30 atoms in the conventional cell
Cell: a = 6.798 Å, b = 7.850 Å, c = 8.776 Å, α = 102.92 °, β = 97.42 °, γ = 106.78 °
Ce ×1; neighbours 8 O at 2.37 Å
Th ×2; neighbours 8 O at 2.40–2.42 Å
Th ×2; neighbours 8 O at 2.40–2.42 Å
Th ×2; neighbours 8 O at 2.40–2.42 Å
Th ×2; neighbours 8 O at 2.40–2.42 Å
Th ×1; neighbours 8 O at 2.40–2.42 Å
O ×2; neighbours 4 Th at 2.40 Å
O ×2; neighbours 4 Th at 2.40 Å
O ×2; neighbours 4 Th at 2.40–2.42 Å
O ×2; neighbours 4 Th at 2.40–2.42 Å
O ×2; neighbours 1 Ce at 2.37 Å, 3 Th at 2.40 Å
O ×2; neighbours 1 Ce at 2.37 Å, 3 Th at 2.41 Å
O ×2; neighbours 4 Th at 2.40–2.42 Å
O ×2; neighbours 1 Ce at 2.37 Å, 3 Th at 2.40–2.42 Å
O ×2; neighbours 1 Ce at 2.37 Å, 3 Th at 2.40 Å
O ×2; neighbours 4 Th at 2.40 Å
Volume 427.5 Å³ per formula unit, formation energy -2914 kcal/mol